Crystal structures (computed, machine-learned potential, ±0.03 eV per atom)

Al15Fe9O32
Space group C2/m (No. 12), 112 atoms in the conventional cell
Cell: a = 10.019 Å, b = 5.739 Å, c = 19.074 Å, β = 100.10 °
Al ×4 at 0.2500 0.2500 0.0000; neighbours 6 O at 1.90–1.93 Å
Al ×4 at 0.7543 0.0000 0.7492; neighbours 6 O at 1.91–1.93 Å
Al ×4 at 0.8700 0.5000 0.1262; neighbours 6 O at 1.90–1.93 Å
Al ×8 at 0.0043 0.2498 0.7493; neighbours 6 O at 1.91 Å
Al ×4 at 0.8770 0.0000 0.6246; neighbours 6 O at 1.91 Å
Al ×4 at 0.2500 0.7500 0.5000; neighbours 6 O at 1.91 Å
Al ×2 at 0.5000 0.5000 0.5000; neighbours 6 O at 1.91 Å
Fe ×4 at 0.0306 0.0000 0.0946; neighbours 4 O at 1.97 Å
Fe ×2 at 0.0000 0.5000 0.0000; neighbours 6 O at 1.99–2.01 Å
Fe ×4 at 0.0328 0.5000 0.5931; neighbours 4 O at 1.97 Å
Fe ×4 at 0.7862 0.5000 0.8432; neighbours 4 O at 1.97–1.98 Å
Fe ×4 at 0.7214 0.5000 0.6564; neighbours 4 O at 1.97 Å
O ×8 at 0.9195 0.7251 0.0620; neighbours 2 Al at 1.90 Å, 2 Fe at 1.97–2.01 Å
O ×4 at 0.2035 0.0000 0.0587; neighbours 3 Al at 1.92 Å, 1 Fe at 1.97 Å
O ×4 at 0.1903 0.5000 0.0522; neighbours 2 Al at 1.90 Å, 2 Fe at 1.97–1.99 Å
O ×8 at 0.6806 0.7805 0.8073; neighbours 3 Al at 1.91 Å, 1 Fe at 1.98 Å
O ×4 at 0.7082 0.0000 0.5589; neighbours 3 Al at 1.91 Å, 1 Fe at 1.98 Å
O ×4 at 0.9609 0.5000 0.8077; neighbours 3 Al at 1.91 Å, 1 Fe at 1.98 Å
O ×4 at 0.0707 0.5000 0.6980; neighbours 3 Al at 1.92 Å, 1 Fe at 1.97 Å
O ×4 at 0.9377 0.0000 0.7999; neighbours 3 Al at 1.91 Å, 1 Fe at 1.98 Å
O ×8 at 0.8280 0.2202 0.6907; neighbours 3 Al at 1.91 Å, 1 Fe at 1.98 Å
O ×8 at 0.0738 0.7796 0.4419; neighbours 3 Al at 1.91 Å, 1 Fe at 1.98 Å
O ×4 at 0.3164 0.5000 0.4489; neighbours 3 Al at 1.92 Å, 1 Fe at 1.98 Å
O ×4 at 0.0459 0.0000 0.6900; neighbours 3 Al at 1.92 Å, 1 Fe at 1.97 Å
Volume 539.9 Å³ per formula unit, formation energy -158.25 eV per formula unit

AlFeO3
Space group Pna2_1 (No. 33), 40 atoms in the conventional cell
Cell: a = 4.957 Å, b = 8.512 Å, c = 9.218 Å
Al ×4 at 0.3195 0.3369 0.3050; neighbours 6 O at 1.82–1.96 Å
Al ×4 at 0.6688 0.3452 0.0021; neighbours 4 O at 1.74–1.79 Å
Fe ×4 at 0.1660 0.4700 0.7999; neighbours 6 O at 1.87–2.21 Å
Fe ×4 at 0.6825 0.3489 0.5812; neighbours 6 O at 1.88–2.31 Å
O ×4 at 0.0011 0.3255 0.9431; neighbours 2 Al at 1.74–1.76 Å, 1 Fe at 1.98 Å
O ×4 at 0.3358 0.3312 0.6720; neighbours 3 Fe at 1.87–1.92 Å
O ×4 at 0.6480 0.3338 0.1952; neighbours 3 Al at 1.79–1.96 Å, 1 Fe at 2.14 Å
O ×4 at 0.1647 0.4940 0.1992; neighbours 1 Al at 1.82 Å, 2 Fe at 1.88–1.91 Å
O ×4 at 0.9860 0.3217 0.4175; neighbours 2 Al at 1.89–1.96 Å, 3 Fe at 2.14–2.31 Å
O ×4 at 0.0000 0.0108 0.4293; neighbours 2 Al at 1.77–1.95 Å, 2 Fe at 2.05–2.07 Å
Volume 48.6 Å³ per formula unit, formation energy -12.89 eV per formula unit